# Crystal structures (computed, ±0.05 eV per atom)

ErZr
Space group P-6m2 (No. 187), 2 atoms in the conventional cell
Cell: a = 3.357 Å, c = 5.318 Å
Er ×1 at 0.3333 0.6667 0.0000; neighbours 6 Zr at 3.29 Å, 6 Er at 3.36 Å
Zr ×1 at 0.0000 0.0000 0.5000; neighbours 6 Er at 3.29 Å, 6 Zr at 3.36 Å
Volume 51.9 Å³ per formula unit, formation energy 0.14 eV per formula unit

Eu
Space group Im-3m (No. 229), 2 atoms in the conventional cell
Cell: a = 4.522 Å
Eu ×2 at 0.0000 0.0000 0.0000; neighbours 14 Eu at 3.92–4.52 Å
Volume 46.2 Å³ per formula unit, formation energy 0.00 eV per formula unit

EuF3
Space group Pnma (No. 62), 16 atoms in the conventional cell
Cell: a = 6.581 Å, b = 6.981 Å, c = 4.371 Å
Eu ×4 at 0.6329 0.7500 0.4373; neighbours 9 F at 2.33–2.47 Å
F ×8 at 0.1648 0.4349 0.8902; neighbours 3 Eu at 2.33–2.36 Å
F ×4 at 0.5193 0.2500 0.0782; neighbours 3 Eu at 2.34–2.47 Å
Volume 50.2 Å³ per formula unit, formation energy -16.67 eV per formula unit

EuF2
Space group Fm-3m (No. 225), 12 atoms in the conventional cell
Cell: a = 5.795 Å
Eu ×4 at 0.0000 0.5000 0.5000; neighbours 8 F at 2.51 Å
F ×8 at 0.7500 0.2500 0.7500; neighbours 4 Eu at 2.51 Å
Volume 48.7 Å³ per formula unit, formation energy -12.49 eV per formula unit